Lowest-energy products of mixtures of solids, 0 K (computed, from a machine-learned potential)

2 MoO2 + 2 Rb → Mo + Rb2MoO4   -79 ± 4 kcal/mol
AgBr + Cu → Ag + CuBr   -1 ± 1.4 kcal/mol
GaBr3 + FeBr2: no products of lower energy found
5 Sb2O3 + 9 Li2O → 4 Sb + 6 Li3SbO4   -197 ± 18 kcal/mol
SiCl4 + 2 Be → Si + 2 BeCl2   -69 ± 3 kcal/mol
Pr2Te3 + In: no products of lower energy found


NbCl5 + EuCl2: no products of lower energy found
2 P2O5 + 5 Pu ⟶ PuO2 + 2 PuP + 2 PuPO4   −24.17 ± 0.4 eV
IrBr3 + Pm ⟶ Ir + PmBr3   −6.77 ± 0.1 eV
Eu2O3 + In: no products of lower energy found
Tm2Se3 + PuSe2: no products of lower energy found
PmI3 + 3 Rb ⟶ Pm + 3 RbI   −4.14 ± 0.14 eV


NH3 + 2 Ac ⟶ AcH3 + AcN   -3.55 ± 0.5 eV
Tm2O3 + CO2: no products of lower energy found
TiI4 + RhI3: no products of lower energy found
Pm2Se3 + Ni: no products of lower energy found
Sm2Se3 + 2 K ⟶ K2Se + 2 SmSe   -1.99 ± 0.3 eV
MnF2 + Nb: no products of lower energy found